Crystal structures (computed, from a machine-learned potential, ±0.7 kcal/mol per atom)

Ba2LuMoO6
Space group Fm-3m (No. 225), 40 atoms in the conventional cell
Cell: a = 8.291 Å
Ba ×8 at 0.2500 0.2500 0.2500
Lu ×4 at 0.0000 0.0000 0.5000
Mo ×4 at 0.0000 0.0000 0.0000
O ×24 at 0.2370 0.5000 0.5000
Volume 142.5 Å³ per formula unit, formation energy -718 kcal/mol
Same arrangement of atoms: Cs2NaTlBr6, K2AgSbBr6, Rb2LiPrI6, Cs2KTaI6

---

Ba3Lu2MoO9
Space group P-3m1 (No. 164), 15 atoms in the conventional cell
Cell: a = 5.934 Å, c = 7.260 Å
Ba ×1 at 0.0000 0.0000 0.5000
Ba ×2 at 0.6667 0.3333 0.8187
Lu ×2 at 0.6667 0.3333 0.3321
Mo ×1 at 0.0000 0.0000 0.0000
O ×6 at 0.6931 0.8465 0.8494
O ×3 at 0.0000 0.5000 0.5000
Volume 221.4 Å³ per formula unit, formation energy -1125 kcal/mol
Same arrangement of atoms: Sr3ZnTa2O9, Ba3MgTa2O9, Sr3Fe2TeO9, Ba3In2MoO9

---

BaLu2O4
Space group Cmcm (No. 63), 28 atoms in the conventional cell
Cell: a = 3.353 Å, b = 11.046 Å, c = 11.245 Å
Ba ×4 at 0.5000 0.1129 0.2500
Lu ×8 at 0.5000 0.3654 0.4297
O ×4 at 0.5000 0.0000 0.0000
O ×4 at 0.5000 0.4342 0.2500
O ×8 at 0.5000 0.2611 0.6014
Volume 104.1 Å³ per formula unit, formation energy -588 kcal/mol

---

Ba3Lu4O9
Space group R3 (No. 146), 48 atoms in the conventional cell
Cell: a = 5.981 Å, c = 24.824 Å
Ba ×3 at 0.6667 0.3333 0.3318
Ba ×3 at 0.0000 0.0000 0.1608
Ba ×3 at 0.3333 0.6667 0.2487
Lu ×3 at 0.3333 0.6667 0.0886
Lu ×3 at 0.6667 0.3333 0.1943
Lu ×3 at 0.6667 0.3333 0.0697
Lu ×3 at 0.0000 0.0000 0.2975
O ×9 at 0.8733 0.6657 0.2463
O ×9 at 0.9842 0.5550 0.1337
O ×9 at 0.0137 0.4416 0.0234
Volume 256.4 Å³ per formula unit, formation energy -1324 kcal/mol
Same arrangement of atoms: Ba3Dy4O9, Ba3Tm4O9, Ba3Y4O9

---

Ba3LuRu2O9
Space group P6_3/mmc (No. 194), 30 atoms in the conventional cell
Cell: a = 5.833 Å, c = 14.316 Å
Ba ×4 at 0.6667 0.3333 0.4073
Ba ×2 at 0.0000 0.0000 0.2500
Lu ×2 at 0.0000 0.0000 0.0000
Ru ×4 at 0.3333 0.6667 0.1624
O ×12 at 0.3494 0.1747 0.9131
O ×6 at 0.0221 0.5110 0.2500
Volume 210.9 Å³ per formula unit, formation energy -864 kcal/mol
Same arrangement of atoms: NaBa3Ru2O9, Ba3DyRu2O9, Ba3CeRu2O9, Ba3Cr2MoO9

---

Ba2LuSbO6
Space group Fm-3m (No. 225), 40 atoms in the conventional cell
Cell: a = 8.319 Å
Ba ×8 at 0.2500 0.2500 0.7500
Lu ×4 at 0.5000 0.0000 0.0000
Sb ×4 at 0.5000 0.0000 0.5000
O ×24 at 0.0000 0.0000 0.7619
Volume 143.9 Å³ per formula unit, formation energy -709 kcal/mol
Same arrangement of atoms: Ba2NdSbO6, Cs2LiTlBr6, Sr2CoCeO6, K2AlAuCl6

---

BaLu2Si3O10
Space group P2_1/m (No. 11), 32 atoms in the conventional cell
Cell: a = 5.344 Å, b = 12.058 Å, c = 6.760 Å, β = 106.57 °
Ba ×2 at 0.2581 0.7500 0.0191
Lu ×4 at 0.6549 0.8997 0.6812
Si ×2 at 0.0801 0.7500 0.4870
Si ×4 at 0.8040 0.9409 0.2115
O ×2 at 0.8644 0.7500 0.6115
O ×2 at 0.3766 0.7500 0.6353
O ×4 at 0.0481 0.8577 0.3357
O ×4 at 0.9392 0.0571 0.1919
O ×4 at 0.6580 0.8798 0.9985
O ×4 at 0.6025 0.9518 0.3532
Volume 208.7 Å³ per formula unit, formation energy -1318 kcal/mol

---

Ba6Lu2W3O18
Space group R-3m (No. 166), 87 atoms in the conventional cell
Cell: a = 5.827 Å, c = 42.377 Å
Ba ×6 at 0.3333 0.6667 0.3029
Ba ×6 at 0.6667 0.3333 0.1453
Ba ×6 at 0.6667 0.3333 0.2458
Lu ×6 at 0.6667 0.3333 0.0581
W ×6 at 0.3333 0.6667 0.2175
W ×3 at 0.6667 0.3333 0.3333
O ×18 at 0.8228 0.1772 0.3074
O ×18 at 0.4884 0.5116 0.0849
O ×18 at 0.1743 0.3485 0.1367
Volume 415.3 Å³ per formula unit, formation energy -2119 kcal/mol

Crystal structure (±0.03 eV per atom)

### BaLu2Se4
Space group Pnma (No. 62), 28 atoms in the conventional cell
Cell: a = 12.570 Å, b = 4.096 Å, c = 14.842 Å
Ba ×4; neighbours 8 Se at 3.26–3.43 Å
Lu ×4; neighbours 6 Se at 2.76–2.83 Å
Lu ×4; neighbours 6 Se at 2.78–2.84 Å
Se ×4; neighbours 3 Lu at 2.83 Å, 2 Ba at 3.34 Å
Se ×4; neighbours 3 Lu at 2.79–2.81 Å, 2 Ba at 3.26 Å
Se ×4; neighbours 3 Lu at 2.78–2.82 Å, 2 Ba at 3.42 Å
Se ×4; neighbours 3 Lu at 2.76–2.81 Å, 2 Ba at 3.28 Å
Volume 191.0 Å³ per formula unit, formation energy -15.89 eV per formula unit